## Polymorphs of MgCu4H8C2O10 (calculated, ±7 meV/atom)

a) P1, 260.7 Å³ per formula unit, relative energy 12 meV/atom
   Mg: 6 O at 2.00–2.13 Å
   Cu: 3 to 4 O at 1.82–2.43 Å
   H: 0 to 1 C at 1.10 Å, 0 to 1 O at 0.96–0.98 Å
   C: 1 H at 1.10 Å, 2 O at 1.24–1.26 Å
   O: 0 to 1 C at 1.24–1.26 Å, 0 to 1 Mg at 2.00–2.13 Å, 0 to 1 H at 0.96–0.98 Å, 0 to 3 Cu at 1.82–2.43 Å
b) P1, 256.4 Å³ per formula unit, relative energy 0 meV/atom
   Mg: 5 O at 1.96–2.10 Å
   Cu: 2 to 5 O at 1.86–2.36 Å
   H: 0 to 1 C at 1.10 Å, 0 to 1 O at 0.97–0.98 Å
   C: 1 H at 1.10 Å, 2 O at 1.25–1.26 Å
   O: 0 to 1 C at 1.25–1.26 Å, 0 to 3 Cu at 1.86–2.36 Å, 0 to 1 Mg at 1.96–2.10 Å, 0 to 1 H at 0.97–0.98 Å


## Polymorphs of MgCu4O8 (±2 kcal/mol)

a) P-1, 136.0 Å³ per formula unit, relative energy 6.1 kcal/mol; a = 5.670 Å, b = 5.697 Å, c = 5.705 Å, α = 61.3 °, β = 62.3 °, γ = 62.3 °
   Mg: 6 O at 2.08–2.13 Å
   Cu: 6 O at 1.86–2.09 Å
   O: 3 Cu at 1.86–2.09 Å, 0 to 1 Mg at 2.08–2.13 Å
b) F-43m, 139.3 Å³ per formula unit, relative energy 0.0 kcal/mol; a = 8.228 Å
   Mg: 4 O at 1.96 Å
   Cu: 6 O at 1.94–1.96 Å
   O: 3 Cu at 1.94–1.96 Å, 0 to 1 Mg at 1.96 Å
c) P1, 194.6 Å³ per formula unit, relative energy 75.6 kcal/mol; a = 5.305 Å, b = 5.310 Å, c = 7.778 Å, α = 104.4 °, β = 104.7 °, γ = 103.7 °
   Mg: 4 O at 2.02 Å
   Cu: 5 O at 1.84–2.30 Å
   O: 2 to 3 Cu at 1.84–2.30 Å, 0 to 1 Mg at 2.02 Å